Polymorphs of LiTi4O6 (computed, from a machine-learned potential, ±1.7 kcal/mol)

1) Pm, 112.3 Å³ per formula unit, relative energy 1.2 kcal/mol; a = 5.214 Å, b = 2.961 Å, c = 7.503 Å, β = 104.2 °
   Li: 3 O at 1.84–1.96 Å
   Ti: 6 O at 1.98–2.14 Å, 1 Ti at 2.54 Å
   O: 3 to 5 Ti at 1.98–2.14 Å, 0 to 2 Li at 1.84–1.96 Å
2) Pm, 112.0 Å³ per formula unit, relative energy 0.0 kcal/mol; a = 5.102 Å, b = 2.914 Å, c = 7.923 Å, β = 108.0 °
   Li: 4 O at 1.83–2.45 Å
   Ti: 6 O at 1.96–2.25 Å, 1 to 3 Ti at 2.63–2.72 Å
   O: 3 to 5 Ti at 1.96–2.25 Å, 0 to 2 Li at 1.83–2.45 Å